# Crystal structures (computed, from a machine-learned potential, ±0.05 eV/atom)

Zn4LuFeO7
Space group P6_3/mmc (No. 194), 26 atoms in the conventional cell
Cell: a = 3.317 Å, c = 32.720 Å
Lu ×2 at 0.0000 0.0000 0.0000; neighbours 6 O at 2.21 Å
Zn ×4 at 0.6667 0.3333 0.9068; neighbours 4 O at 1.96–2.00 Å
Zn ×4 at 0.0000 0.0000 0.8288; neighbours 4 O at 1.97–2.00 Å
Fe ×2 at 0.6667 0.3333 0.7500; neighbours 5 O at 1.92–2.00 Å
O ×4 at 0.0000 0.0000 0.8889; neighbours 4 Zn at 1.97–2.00 Å
O ×4 at 0.6667 0.3333 0.8111; neighbours 1 Fe at 2.00 Å, 3 Zn at 2.00 Å
O ×4 at 0.6667 0.3333 0.9666; neighbours 1 Zn at 1.96 Å, 3 Lu at 2.21 Å
O ×2 at 0.0000 0.0000 0.7500; neighbours 3 Fe at 1.92 Å
Volume 155.9 Å³ per formula unit, formation energy -2.199 eV/atom

CeSmZn2
Space group Fm-3m (No. 225), 16 atoms in the conventional cell
Cell: a = 7.292 Å
Ce ×4 at 0.0000 0.0000 0.0000; neighbours 8 Zn at 3.16 Å, 6 Sm at 3.65 Å
Sm ×4 at 0.0000 0.0000 0.5000; neighbours 8 Zn at 3.16 Å, 6 Ce at 3.65 Å
Zn ×8 at 0.7500 0.2500 0.2500; neighbours 4 Sm at 3.16 Å, 4 Ce at 3.16 Å
Volume 96.9 Å³ per formula unit, formation energy -0.319 eV/atom
Same arrangement of atoms: Be2FeRu, MgErAu2, LiGdTl2, CaHoCd2

K17In41
Space group Fd-3m (No. 227), 464 atoms in the conventional cell, origin choice 2
Cell: a = 23.948 Å
K ×32 at 0.2771 0.2771 0.7771
K ×96 at 0.3130 0.6293 0.9370
K ×8 at 0.6250 0.1250 0.6250
In ×96 at 0.7581 0.0818 0.6682
In ×96 at 0.4194 0.3306 0.5099
In ×96 at 0.4619 0.2881 0.6359
In ×32 at 0.2033 0.7033 0.0467
In ×8 at 0.8750 0.3750 0.8750
Volume 1716.7 Å³ per formula unit, formation energy -0.179 eV/atom

Li5Mn6B6O18
Space group P1 (No. 1), 70 atoms in the conventional cell
Cell: a = 8.093 Å, b = 8.636 Å, c = 12.442 Å, α = 109.88 °, β = 90.21 °, γ = 117.78 °
Li: neighbours 4 O at 1.84–2.09 Å
Mn: neighbours 5 O at 1.90–2.26 Å
B: neighbours 3 O at 1.34–1.40 Å
O: neighbours 1 B at 1.34–1.40 Å, 0 to 2 Li at 1.84–2.09 Å, 1 to 2 Mn at 1.90–2.26 Å
Volume 354.8 Å³ per formula unit, formation energy -2.443 eV/atom

Rb2Ga2B2O7
Space group P2_1/c (No. 14), 52 atoms in the conventional cell
Cell: a = 8.720 Å, b = 7.728 Å, c = 11.917 Å, β = 104.35 °
Rb ×4 at 0.4672 0.3737 0.3747; neighbours 9 O at 2.70–3.72 Å
Rb ×4 at 0.9421 0.3781 0.8472; neighbours 10 O at 2.84–3.72 Å
Ga ×4 at 0.3137 0.5665 0.8657; neighbours 4 O at 1.81–1.84 Å
Ga ×4 at 0.1528 0.1227 0.1131; neighbours 4 O at 1.81–1.84 Å
B ×4 at 0.3449 0.0912 0.5882; neighbours 3 O at 1.37 Å
B ×4 at 0.1884 0.6303 0.4400; neighbours 3 O at 1.37 Å
O ×4 at 0.5165 0.9965 0.3651; neighbours 1 B at 1.38 Å, 1 Ga at 1.84 Å, 2 Rb at 2.95–3.05 Å
O ×4 at 0.7162 0.8070 0.3391; neighbours 1 B at 1.37 Å, 1 Ga at 1.83 Å, 2 Rb at 2.70–3.12 Å
O ×4 at 0.9526 0.2170 0.0765; neighbours 1 B at 1.37 Å, 1 Ga at 1.84 Å, 3 Rb at 2.98–3.33 Å
O ×4 at 0.2160 0.0295 0.9903; neighbours 1 B at 1.37 Å, 1 Ga at 1.83 Å, 3 Rb at 2.96–3.72 Å
O ×4 at 0.1722 0.5342 0.7281; neighbours 2 Ga at 1.81 Å, 3 Rb at 2.90–3.72 Å
O ×4 at 0.6872 0.2031 0.0956; neighbours 1 B at 1.38 Å, 1 Ga at 1.84 Å, 3 Rb at 2.91–3.32 Å
O ×4 at 0.2589 0.4302 0.9763; neighbours 1 B at 1.37 Å, 1 Ga at 1.84 Å, 3 Rb at 2.84–3.39 Å
Volume 194.5 Å³ per formula unit, formation energy -2.466 eV/atom

AuTlSb
Space group Pna2_1 (No. 33), 24 atoms in the conventional cell
Cell: a = 6.529 Å, b = 14.159 Å, c = 6.521 Å
Tl ×4 at 0.1259 0.0363 0.3629; neighbours 3 Au at 2.83–2.94 Å, 1 Tl at 3.14 Å, 1 Sb at 3.49 Å
Tl ×4 at 0.4106 0.2974 0.5961; neighbours 3 Au at 2.85–2.91 Å, 3 Tl at 3.14–3.53 Å
Sb ×4 at 0.1074 0.5706 0.3569; neighbours 3 Au at 2.70–2.74 Å, 1 Sb at 2.84 Å, 1 Tl at 3.49 Å
Sb ×4 at 0.1494 0.3172 0.1109; neighbours 3 Au at 2.69–2.73 Å, 1 Sb at 2.84 Å
Au ×4 at 0.0295 0.3883 0.4762; neighbours 3 Sb at 2.70–2.74 Å, 3 Tl at 2.85–2.94 Å
Au ×4 at 0.0336 0.1391 0.9983; neighbours 3 Sb at 2.69–2.73 Å, 3 Tl at 2.83–2.89 Å
Volume 75.3 Å³ per formula unit, formation energy -0.055 eV/atom

TiO2
Space group P1 (No. 1), 90 atoms in the conventional cell
Cell: a = 10.254 Å, b = 10.304 Å, c = 10.592 Å, α = 82.41 °, β = 83.37 °, γ = 89.75 °
Ti: neighbours 4 to 7 O at 1.69–2.44 Å, 0 to 1 Ti at 2.79–2.90 Å
O: neighbours 2 to 4 Ti at 1.69–2.44 Å
Volume 36.7 Å³ per formula unit, formation energy -3.083 eV/atom

NbTeBr3
Space group P2/c (No. 13), 20 atoms in the conventional cell
Cell: a = 6.604 Å, b = 7.088 Å, c = 12.543 Å, β = 97.75 °
Nb ×4 at 0.4312 0.3533 0.8532; neighbours 5 Br at 2.53–2.73 Å, 2 Te at 2.78–2.87 Å, 1 Nb at 2.86 Å
Te ×4 at 0.6885 0.0652 0.8041; neighbours 1 Te at 2.67 Å, 2 Nb at 2.78–2.87 Å
Br ×4 at 0.6546 0.6801 0.5465; neighbours 2 Nb at 2.67–2.73 Å
Br ×4 at 0.1418 0.7905 0.4396; neighbours 1 Nb at 2.53 Å
Br ×4 at 0.2457 0.4534 0.1951; neighbours 2 Nb at 2.58–2.67 Å
Volume 145.4 Å³ per formula unit, formation energy -0.870 eV/atom